Relaxed crystal structures (computed, from a machine-learned potential, ±5 kJ/mol per atom)

### Pb3Ho14S24
Space group C2 (No. 5), 82 atoms in the conventional cell
Cell: a = 11.790 Å, b = 8.260 Å, c = 18.732 Å, β = 108.33 °
Ho ×4 at 0.1500 0.9993 0.1935; neighbours 8 S at 2.70–3.19 Å
Ho ×4 at 0.2168 0.2421 0.0373; neighbours 8 S at 2.72–3.18 Å
Ho ×4 at 0.5028 0.0067 0.8782; neighbours 8 S at 2.70–3.05 Å
Ho ×4 at 0.5481 0.2470 0.7109; neighbours 8 S at 2.71–3.10 Å
Ho ×4 at 0.3233 0.4971 0.5340; neighbours 8 S at 2.70–3.32 Å
Ho ×4 at 0.8295 0.1245 0.1615; neighbours 8 S at 2.70–3.00 Å
Ho ×4 at 0.8765 0.2510 0.3678; neighbours 8 S at 2.69–3.11 Å
Pb ×4 at 0.8352 0.3699 0.6709; neighbours 8 S at 2.84–3.11 Å
Pb ×2 at 0.0000 0.6253 0.5000; neighbours 8 S at 2.90–3.06 Å
S ×4 at 0.4823 0.6901 0.0839; neighbours 5 Ho at 2.70–3.18 Å
S ×4 at 0.7249 0.8148 0.1959; neighbours 5 Ho at 2.75–3.05 Å, 1 Pb at 2.84 Å
S ×4 at 0.3546 0.0549 0.9633; neighbours 5 Ho at 2.71–2.94 Å
S ×4 at 0.2602 0.4258 0.9186; neighbours 5 Ho at 2.70–2.96 Å
S ×4 at 0.4381 0.3209 0.1324; neighbours 5 Ho at 2.71–2.95 Å
S ×4 at 0.1972 0.5601 0.6349; neighbours 4 Ho at 2.69–3.19 Å, 2 Pb at 2.90–2.99 Å
S ×4 at 0.0877 0.9397 0.5844; neighbours 4 Ho at 2.71–3.01 Å, 2 Pb at 2.92–3.05 Å
S ×4 at 0.9866 0.0635 0.7113; neighbours 5 Ho at 2.71–3.32 Å, 1 Pb at 3.05 Å
S ×4 at 0.4203 0.9331 0.2446; neighbours 5 Ho at 2.71–3.07 Å, 1 Pb at 2.87 Å
S ×4 at 0.8928 0.3086 0.5347; neighbours 4 Ho at 2.70–3.11 Å, 2 Pb at 2.88–3.06 Å
S ×4 at 0.3206 0.1874 0.7568; neighbours 5 Ho at 2.72–3.10 Å, 1 Pb at 3.11 Å
S ×4 at 0.3423 0.1907 0.5890; neighbours 4 Ho at 2.71–2.98 Å, 2 Pb at 2.91–3.08 Å
Volume 865.9 Å³ per formula unit, formation energy -8196 kJ/mol

---

### La3ReO8
Space group Cmcm (No. 63), 48 atoms in the conventional cell
Cell: a = 8.654 Å, b = 12.404 Å, c = 6.192 Å
La ×8 at 0.7756 0.8841 0.7500; neighbours 9 O at 2.32–3.22 Å
La ×4 at 0.5000 0.8967 0.2500; neighbours 11 O at 2.46–3.31 Å
Re ×4 at 0.5000 0.3204 0.2500; neighbours 6 O at 1.81–1.94 Å
O ×8 at 0.6648 0.0000 0.5000; neighbours 4 La at 2.32–2.46 Å
O ×8 at 0.5000 0.3033 0.5482; neighbours 1 Re at 1.86 Å, 3 La at 2.52–2.78 Å
O ×8 at 0.2175 0.1870 0.7500; neighbours 1 Re at 1.88 Å, 4 La at 2.50–3.22 Å
O ×4 at 0.5000 0.8364 0.7500; neighbours 1 Re at 1.94 Å, 5 La at 2.46–3.31 Å
O ×4 at 0.5000 0.5334 0.7500; neighbours 1 Re at 1.81 Å, 2 La at 2.68 Å
Volume 166.2 Å³ per formula unit, formation energy -3527 kJ/mol

---

### Li4Ni3Mn3O12
Space group P-1 (No. 2), 22 atoms in the conventional cell
Cell: a = 5.752 Å, b = 5.827 Å, c = 6.407 Å, α = 103.88 °, β = 102.71 °, γ = 92.01 °
Li ×2 at 0.1767 0.6606 0.6563; neighbours 6 O at 1.97–2.22 Å
Li ×1 at 0.5000 0.0000 0.0000; neighbours 6 O at 2.03–2.15 Å
Li ×1 at 0.0000 0.0000 0.0000; neighbours 6 O at 2.09–2.26 Å
Mn ×2 at 0.8364 0.8270 0.3406; neighbours 6 O at 1.87–1.92 Å, 1 Mn at 2.80 Å
Mn ×1 at 0.5000 0.5000 0.0000; neighbours 6 O at 1.89–1.92 Å
Ni ×2 at 0.3373 0.8316 0.3370; neighbours 6 O at 1.89–2.13 Å
Ni ×1 at 0.0000 0.5000 0.0000; neighbours 6 O at 2.02–2.08 Å
O ×2 at 0.4030 0.9513 0.6475; neighbours 2 Ni at 1.89 Å, 1 Mn at 1.92 Å, 2 Li at 2.12–2.15 Å
O ×2 at 0.9337 0.9292 0.6562; neighbours 2 Mn at 1.90 Å, 2 Li at 2.09–2.13 Å, 1 Ni at 2.13 Å
O ×2 at 0.2761 0.7359 0.0233; neighbours 2 Ni at 1.90–2.02 Å, 1 Mn at 1.92 Å, 3 Li at 2.03–2.26 Å
O ×2 at 0.7465 0.7435 0.0275; neighbours 2 Mn at 1.89–1.92 Å, 1 Ni at 2.08 Å, 2 Li at 2.11 Å
O ×2 at 0.5978 0.5859 0.3115; neighbours 2 Mn at 1.88 Å, 1 Li at 1.99 Å, 1 Ni at 2.11 Å
O ×2 at 0.0781 0.6205 0.3337; neighbours 1 Mn at 1.87 Å, 2 Ni at 1.89–2.03 Å, 2 Li at 1.97–2.18 Å
Volume 202.5 Å³ per formula unit, formation energy -3790 kJ/mol

---

### Gd
Space group Im-3m (No. 229), 2 atoms in the conventional cell
Cell: a = 4.021 Å
Gd ×2 at 0.0000 0.0000 0.0000; neighbours 14 Gd at 3.48–4.02 Å
Volume 32.5 Å³ per formula unit, formation energy 7 kJ/mol

---

### Na2CaZrSiS2O12
Space group Cc (No. 9), 228 atoms in the conventional cell
Cell: a = 15.882 Å, b = 8.920 Å, c = 22.893 Å, β = 92.29 °
Na ×4 at 0.3249 0.3329 0.2410; neighbours 8 O at 2.31–2.82 Å
Na ×4 at 0.4792 0.8393 0.5866; neighbours 6 O at 2.24–2.97 Å
Na ×4 at 0.0164 0.3048 0.9173; neighbours 7 O at 2.24–2.80 Å
Na ×4 at 0.3771 0.6500 0.4733; neighbours 8 O at 2.22–3.04 Å
Na ×4 at 0.1369 0.4837 0.8291; neighbours 6 O at 2.29–2.94 Å
Na ×4 at 0.2176 0.1154 0.1322; neighbours 6 O at 2.34–2.87 Å
Ca ×4 at 0.0125 0.0098 0.3615; neighbours 6 O at 2.16–2.52 Å
Ca ×4 at 0.1628 0.4886 0.6825; neighbours 6 O at 2.15–2.40 Å
Ca ×4 at 0.3397 0.9825 0.0215; neighbours 6 O at 2.22–2.37 Å
Zr ×4 at 0.4989 0.4991 0.6540; neighbours 6 O at 1.92–2.28 Å
Zr ×4 at 0.1727 0.4973 0.9792; neighbours 6 O at 1.99–2.21 Å
Zr ×4 at 0.3456 0.0104 0.3176; neighbours 6 O at 1.93–2.25 Å
Si ×4 at 0.0056 0.7114 0.2632; neighbours 4 O at 1.58–1.70 Å
Si ×4 at 0.3155 0.6469 0.5925; neighbours 4 O at 1.59–1.68 Å
Si ×4 at 0.4831 0.1265 0.9279; neighbours 4 O at 1.57–1.69 Å
S ×4 at 0.3671 0.6556 0.2508; neighbours 4 O at 1.45–1.50 Å
S ×4 at 0.1570 0.1543 0.2573; neighbours 4 O at 1.43–1.49 Å
S ×4 at 0.1615 0.2065 0.5804; neighbours 4 O at 1.44–1.50 Å
S ×4 at 0.0359 0.6816 0.5704; neighbours 4 O at 1.45–1.50 Å
S ×4 at 0.3201 0.6933 0.9127; neighbours 4 O at 1.44–1.50 Å
S ×4 at 0.2037 0.1549 0.9139; neighbours 4 O at 1.45–1.51 Å
O ×4 at 0.0263 0.7805 0.3259; neighbours 1 Si at 1.58 Å, 1 Ca at 2.22 Å, 2 Na at 2.24–2.94 Å
O ×4 at 0.4018 0.5507 0.2938; neighbours 1 S at 1.45 Å, 1 Ca at 2.32 Å, 1 Na at 2.57 Å
O ×4 at 0.1119 0.1174 0.3084; neighbours 1 S at 1.43 Å, 1 Ca at 2.25 Å
O ×4 at 0.4889 0.6546 0.7114; neighbours 1 Si at 1.70 Å, 1 Zr at 1.92 Å, 1 Na at 2.72 Å
O ×4 at 0.1106 0.8964 0.7029; neighbours 1 S at 1.49 Å, 1 Zr at 2.25 Å, 1 Na at 2.40 Å
O ×4 at 0.4203 0.3478 0.6981; neighbours 1 S at 1.50 Å, 1 Zr at 2.12 Å
O ×4 at 0.2047 0.2894 0.6267; neighbours 1 S at 1.44 Å, 1 Ca at 2.30 Å
O ×4 at 0.0579 0.5595 0.6109; neighbours 1 S at 1.46 Å, 1 Ca at 2.38 Å, 1 Na at 2.38 Å
O ×4 at 0.2608 0.6375 0.6489; neighbours 1 Si at 1.59 Å, 1 Ca at 2.21 Å, 2 Na at 2.32–2.34 Å
O ×4 at 0.1430 0.6916 0.0295; neighbours 1 S at 1.50 Å, 1 Zr at 2.14 Å, 1 Na at 2.97 Å
O ×4 at 0.2661 0.4310 0.0338; neighbours 1 Si at 1.68 Å, 1 Zr at 1.99 Å, 1 Na at 2.40 Å
O ×4 at 0.0857 0.3401 0.0165; neighbours 1 S at 1.50 Å, 1 Zr at 2.17 Å, 1 Na at 2.50 Å
O ×4 at 0.3017 0.7917 0.9606; neighbours 1 S at 1.44 Å, 1 Ca at 2.27 Å
O ×4 at 0.2683 0.1419 0.9603; neighbours 1 S at 1.45 Å, 1 Ca at 2.27 Å, 1 Na at 2.55 Å
O ×4 at 0.4540 0.0997 0.9927; neighbours 1 Si at 1.59 Å, 1 Ca at 2.22 Å, 2 Na at 2.24–2.58 Å
O ×4 at 0.3070 0.2280 0.3560; neighbours 1 S at 1.48 Å, 1 Zr at 2.23 Å, 1 Na at 2.82 Å
O ×4 at 0.4257 0.9868 0.3827; neighbours 1 Si at 1.69 Å, 1 Zr at 1.93 Å, 1 Na at 2.46 Å
O ×4 at 0.2409 0.8806 0.3573; neighbours 1 S at 1.48 Å, 1 Zr at 2.25 Å
O ×4 at 0.4046 0.3706 0.4185; neighbours 1 S at 1.46 Å, 2 Na at 2.37–2.83 Å, 1 Ca at 2.52 Å
O ×4 at 0.4713 0.7058 0.4077; neighbours 1 Si at 1.57 Å, 1 Ca at 2.16 Å, 1 Na at 2.22 Å
O ×4 at 0.1296 0.9353 0.4235; neighbours 1 S at 1.45 Å, 1 Ca at 2.39 Å, 1 Na at 2.80 Å
O ×4 at 0.0785 0.1527 0.6008; neighbours 1 S at 1.50 Å, 1 Zr at 2.25 Å, 1 Na at 2.31 Å
O ×4 at 0.0613 0.8282 0.5959; neighbours 1 S at 1.48 Å, 1 Zr at 2.28 Å, 1 Na at 2.63 Å
O ×4 at 0.4074 0.5581 0.6001; neighbours 1 Si at 1.66 Å, 1 Zr at 1.94 Å, 2 Na at 2.78–3.04 Å
O ×4 at 0.0734 0.4045 0.7428; neighbours 1 Si at 1.58 Å, 1 Ca at 2.15 Å, 1 Na at 2.29 Å
O ×4 at 0.1724 0.6840 0.7546; neighbours 1 S at 1.46 Å, 1 Ca at 2.40 Å, 2 Na at 2.46–2.55 Å
O ×4 at 0.2809 0.3856 0.7355; neighbours 1 S at 1.45 Å, 1 Ca at 2.38 Å, 1 Na at 2.61 Å
O ×4 at 0.2579 0.5671 0.9128; neighbours 1 S at 1.50 Å, 1 Zr at 2.17 Å, 2 Na at 2.76–3.01 Å
O ×4 at 0.1769 0.3172 0.9130; neighbours 1 S at 1.51 Å, 1 Zr at 2.21 Å, 2 Na at 2.49–2.56 Å
O ×4 at 0.0792 0.5571 0.9222; neighbours 1 Si at 1.66 Å, 1 Zr at 2.01 Å, 2 Na at 2.44–2.46 Å
O ×4 at 0.2097 0.9226 0.0627; neighbours 1 S at 1.45 Å, 1 Na at 2.34 Å, 1 Ca at 2.36 Å
O ×4 at 0.3364 0.1808 0.0804; neighbours 1 Si at 1.60 Å, 1 Ca at 2.23 Å, 3 Na at 2.27–2.97 Å
O ×4 at 0.4467 0.8153 0.0552; neighbours 1 S at 1.45 Å, 1 Ca at 2.37 Å
O ×4 at 0.4107 0.1308 0.2648; neighbours 1 Si at 1.67 Å, 1 Zr at 1.95 Å, 1 Na at 2.31 Å
O ×4 at 0.3711 0.8116 0.2725; neighbours 1 S at 1.48 Å, 1 Zr at 2.10 Å
O ×4 at 0.2400 0.0770 0.2561; neighbours 1 S at 1.49 Å, 1 Zr at 2.23 Å, 2 Na at 2.68–2.87 Å
Volume 270.1 Å³ per formula unit, formation energy -4611 kJ/mol

---

### SrNi2B2
Space group Pnnm (No. 58), 20 atoms in the conventional cell
Cell: a = 6.248 Å, b = 13.260 Å, c = 3.252 Å
Sr ×4 at 0.1402 0.8982 0.5000; neighbours 10 Ni at 2.67–3.83 Å, 5 B at 2.75–3.23 Å, 5 Sr at 3.22–4.57 Å
Ni ×4 at 0.1917 0.6315 0.5000; neighbours 4 B at 2.00–2.06 Å, 3 Ni at 2.48–2.59 Å, 7 Sr at 3.26–3.83 Å
Ni ×4 at 0.1287 0.2583 0.5000; neighbours 3 B at 2.11–2.15 Å, 3 Ni at 2.48–2.59 Å, 3 Sr at 2.67–2.86 Å
B ×4 at 0.5710 0.9455 0.5000; neighbours 2 B at 1.70–1.82 Å, 2 Ni at 2.06 Å, 2 Sr at 2.75–2.76 Å
B ×4 at 0.5572 0.8083 0.5000; neighbours 1 B at 1.82 Å, 5 Ni at 2.00–2.15 Å, 3 Sr at 2.86–3.23 Å
Volume 67.3 Å³ per formula unit, formation energy 36 kJ/mol

---

### BaAl2Ge2O8
Space group C2/c (No. 15), 104 atoms in the conventional cell
Cell: a = 13.574 Å, b = 13.346 Å, c = 8.786 Å, β = 100.95 °
Ba ×8 at 0.1843 0.2495 0.7106; neighbours 9 O at 2.61–3.19 Å
Al ×8 at 0.8633 0.4302 0.1091; neighbours 4 O at 1.73–1.76 Å
Al ×8 at 0.0771 0.8693 0.5249; neighbours 4 O at 1.74 Å
Ge ×8 at 0.9230 0.3674 0.4780; neighbours 4 O at 1.73 Å
Ge ×8 at 0.6392 0.4303 0.8943; neighbours 4 O at 1.72–1.75 Å
O ×8 at 0.7510 0.6180 0.5014; neighbours 1 Ge at 1.75 Å, 1 Al at 1.76 Å, 2 Ba at 2.81 Å
O ×8 at 0.8947 0.7511 0.0407; neighbours 1 Ge at 1.74 Å, 1 Al at 1.75 Å, 1 Ba at 2.61 Å
O ×8 at 0.8574 0.6196 0.7900; neighbours 1 Ge at 1.73 Å, 1 Al at 1.74 Å, 1 Ba at 2.90 Å
O ×8 at 0.6424 0.3803 0.7141; neighbours 1 Ge at 1.73 Å, 1 Al at 1.74 Å, 1 Ba at 2.90 Å
O ×8 at 0.3730 0.5586 0.6086; neighbours 1 Ge at 1.72 Å, 1 Al at 1.75 Å, 1 Ba at 3.18 Å
O ×8 at 0.0517 0.6259 0.9917; neighbours 1 Ge at 1.73 Å, 1 Al at 1.75 Å, 1 Ba at 2.90 Å
O ×8 at 0.1226 0.5591 0.3885; neighbours 1 Al at 1.73 Å, 1 Ge at 1.73 Å, 1 Ba at 3.19 Å
O ×8 at 0.9476 0.8762 0.5083; neighbours 1 Al at 1.74 Å, 1 Ge at 1.74 Å, 1 Ba at 2.90 Å
Volume 195.3 Å³ per formula unit, formation energy -3576 kJ/mol

---

### Ca5Co3Si4O16
Space group P-1 (No. 2), 28 atoms in the conventional cell
Cell: a = 4.869 Å, b = 6.456 Å, c = 11.127 Å, α = 88.93 °, β = 89.06 °, γ = 89.32 °
Ca ×1 at 0.5000 0.0000 0.5000; neighbours 6 O at 2.28–2.34 Å
Ca ×2 at 0.4793 0.2569 0.7810; neighbours 6 O at 2.28–2.43 Å
Ca ×2 at 0.0181 0.2470 0.2728; neighbours 6 O at 2.30–2.46 Å
Co ×1 at 0.0000 0.5000 0.0000; neighbours 6 O at 2.12–2.19 Å
Co ×1 at 0.5000 0.5000 0.5000; neighbours 6 O at 2.09–2.18 Å
Co ×1 at 0.0000 0.0000 0.0000; neighbours 6 O at 2.09–2.23 Å
Si ×2 at 0.9196 0.2687 0.5899; neighbours 4 O at 1.62–1.65 Å
Si ×2 at 0.5875 0.2485 0.0806; neighbours 4 O at 1.63–1.65 Å
O ×2 at 0.2518 0.2704 0.5885; neighbours 1 Si at 1.62 Å, 1 Co at 2.14 Å, 2 Ca at 2.34–2.43 Å
O ×2 at 0.2539 0.2500 0.0760; neighbours 1 Si at 1.63 Å, 2 Co at 2.19–2.23 Å, 1 Ca at 2.46 Å
O ×2 at 0.7970 0.0619 0.6581; neighbours 1 Si at 1.64 Å, 3 Ca at 2.30–2.41 Å
O ×2 at 0.7201 0.4486 0.1458; neighbours 1 Si at 1.64 Å, 1 Co at 2.12 Å, 2 Ca at 2.28–2.40 Å
O ×2 at 0.2316 0.5336 0.3460; neighbours 1 Si at 1.64 Å, 1 Co at 2.18 Å, 2 Ca at 2.30–2.39 Å
O ×2 at 0.2809 0.9549 0.8510; neighbours 1 Si at 1.64 Å, 1 Co at 2.15 Å, 2 Ca at 2.30–2.43 Å
O ×2 at 0.7481 0.2498 0.9487; neighbours 1 Si at 1.65 Å, 2 Co at 2.09–2.13 Å, 1 Ca at 2.30 Å
O ×2 at 0.7858 0.2685 0.4547; neighbours 1 Si at 1.65 Å, 1 Co at 2.09 Å, 2 Ca at 2.28–2.31 Å
Volume 349.6 Å³ per formula unit, formation energy -8001 kJ/mol